# Relaxed crystal structures (computed, machine-learned potential, ±0.05 eV/atom)

### K2LiH2Se2O6
Space group P1 (No. 1), 13 atoms in the conventional cell
Cell: a = 4.930 Å, b = 4.975 Å, c = 8.829 Å, α = 84.77 °, β = 78.05 °, γ = 89.84 °
K ×1 at 0.6286 0.4079 0.6878
K ×1 at 0.2716 0.3050 0.3353
Li ×1 at 0.4885 0.0125 0.9977
H ×1 at 0.2851 0.5204 0.9736
H ×1 at 0.0978 0.2639 0.9853
Se ×1 at 0.0599 0.9126 0.7744
Se ×1 at 0.7928 0.7898 0.2412
O ×1 at 0.2574 0.3351 0.0223
O ×1 at 0.8695 0.0913 0.9130
O ×1 at 0.3461 0.8295 0.8463
O ×1 at 0.4705 0.8378 0.2075
O ×1 at 0.1718 0.1558 0.6320
O ×1 at 0.7607 0.5384 0.3837
Volume 211.0 Å³ per formula unit, formation energy -1.440 eV/atom

---

### K2LiH2Se2O6
Space group P1 (No. 1), 13 atoms in the conventional cell
Cell: a = 5.789 Å, b = 6.590 Å, c = 6.824 Å, α = 61.42 °, β = 65.15 °, γ = 76.38 °
K ×1 at 0.2262 0.1486 0.2121
K ×1 at 0.6551 0.7401 0.8083
Li ×1 at 0.7605 0.1763 0.8760
H ×1 at 0.7161 0.1882 0.2082
H ×1 at 0.1372 0.8927 0.8501
Se ×1 at 0.8780 0.6728 0.2358
Se ×1 at 0.3003 0.3645 0.6008
O ×1 at 0.7054 0.3227 0.0675
O ×1 at 0.1454 0.7262 0.9599
O ×1 at 0.6634 0.8546 0.1276
O ×1 at 0.5042 0.2052 0.7400
O ×1 at 0.9545 0.7920 0.3643
O ×1 at 0.1141 0.1716 0.6440
Volume 207.3 Å³ per formula unit, formation energy -1.350 eV/atom

---

### K2LiH2Se2O6
Space group P1 (No. 1), 13 atoms in the conventional cell
Cell: a = 4.961 Å, b = 6.615 Å, c = 7.252 Å, α = 65.76 °, β = 70.41 °, γ = 74.83 °
K ×1 at 0.6563 0.5863 0.5905
K ×1 at 0.3684 0.5043 0.2543
Li ×1 at 0.4520 0.0847 0.7486
H ×1 at 0.7755 0.8827 0.1610
H ×1 at 0.0780 0.2825 0.7265
Se ×1 at 0.0746 0.0934 0.2488
Se ×1 at 0.9768 0.7933 0.8613
O ×1 at 0.8208 0.7361 0.1397
O ×1 at 0.2455 0.3586 0.6640
O ×1 at 0.1476 0.8395 0.4221
O ×1 at 0.8260 0.0556 0.7704
O ×1 at 0.7380 0.1104 0.2312
O ×1 at 0.3155 0.8022 0.8484
Volume 202.3 Å³ per formula unit, formation energy -1.337 eV/atom

---

### K2LiH2Se2O6
Space group P1 (No. 1), 13 atoms in the conventional cell
Cell: a = 5.316 Å, b = 6.601 Å, c = 6.787 Å, α = 89.17 °, β = 67.56 °, γ = 70.78 °
K ×1 at 0.2716 0.3531 0.1960
K ×1 at 0.7152 0.7485 0.8972
Li ×1 at 0.5015 0.3568 0.5907
H ×1 at 0.8281 0.2306 0.2017
H ×1 at 0.2920 0.6898 0.4832
Se ×1 at 0.8341 0.9039 0.3375
Se ×1 at 0.0930 0.1456 0.7622
O ×1 at 0.8216 0.3192 0.9742
O ×1 at 0.0960 0.7836 0.1022
O ×1 at 0.5278 0.9492 0.3045
O ×1 at 0.3992 0.1498 0.7794
O ×1 at 0.8373 0.1823 0.3394
O ×1 at 0.2305 0.5753 0.5503
Volume 206.2 Å³ per formula unit, formation energy -1.341 eV/atom

# Relaxed crystal structure (±5 kJ/mol per atom)

KLiWH2O5
Space group Pbca (No. 61), 80 atoms in the conventional cell
Cell: a = 7.673 Å, b = 12.799 Å, c = 10.562 Å
K ×8 at 0.6888 0.6340 0.8027; neighbours 8 O at 2.77–3.05 Å
Li ×8 at 0.0136 0.8231 0.9324; neighbours 4 O at 1.89–1.96 Å
H ×8 at 0.2509 0.6356 0.9712; neighbours 1 O at 0.98 Å
H ×8 at 0.3425 0.5306 0.9418; neighbours 1 O at 0.98 Å
W ×8 at 0.4370 0.8767 0.8696; neighbours 4 O at 1.76–1.79 Å
O ×8 at 0.5673 0.8058 0.9809; neighbours 1 W at 1.79 Å, 1 Li at 1.93 Å, 1 K at 3.04 Å
O ×8 at 0.3635 0.6060 0.9444; neighbours 2 H at 0.98 Å, 1 Li at 1.96 Å, 2 K at 2.93–2.96 Å
O ×8 at 0.2252 0.8992 0.9346; neighbours 1 W at 1.79 Å, 1 Li at 1.89 Å, 1 K at 2.82 Å
O ×8 at 0.5329 0.9975 0.8319; neighbours 1 W at 1.76 Å, 2 K at 2.78–2.82 Å
O ×8 at 0.9188 0.7983 0.7691; neighbours 1 W at 1.78 Å, 1 Li at 1.90 Å, 2 K at 2.77–3.05 Å
Volume 129.7 Å³ per formula unit, formation energy −1929 kJ/mol